# Relaxed crystal structure (computed, ±0.03 eV/atom)

MgCuF4
Space group I4/mcm (No. 140), 24 atoms in the conventional cell
Cell: a = 4.987 Å, c = 9.882 Å
Mg ×4 at 0.0000 0.0000 0.2500; neighbours 8 F at 2.14 Å
Cu ×4 at 0.0000 0.5000 0.0000; neighbours 4 F at 1.89 Å
F ×16 at 0.8075 0.3075 0.1337; neighbours 1 Cu at 1.89 Å, 2 Mg at 2.14 Å
Volume 61.4 Å³ per formula unit, formation energy -2.792 eV/atom